Relaxed crystal structures (calculated, machine-learned potential, ±0.03 eV per atom)

### Cu2V2O7
Space group Fdd2 (No. 43), 88 atoms in the conventional cell
Cell: a = 8.463 Å, b = 20.636 Å, c = 6.410 Å
V ×16 at 0.9045 0.3007 0.0133
Cu ×16 at 0.8640 0.3343 0.4945
O ×8 at 0.2500 0.2500 0.5985
O ×16 at 0.8457 0.3378 0.7920
O ×16 at 0.9380 0.3559 0.2177
O ×16 at 0.8105 0.4965 0.2249
Volume 139.9 Å³ per formula unit, formation energy -19.72 eV per formula unit

### CuV2O6
Space group P-1 (No. 2), 9 atoms in the conventional cell
Cell: a = 3.542 Å, b = 4.834 Å, c = 6.501 Å, α = 70.37 °, β = 87.16 °, γ = 70.54 °
V ×2 at 0.1808 0.6102 0.6570
Cu ×1 at 0.0000 0.0000 0.0000
O ×2 at 0.0296 0.9363 0.7252
O ×2 at 0.2891 0.3122 0.8902
O ×2 at 0.3119 0.3892 0.4310
Volume 98.6 Å³ per formula unit, formation energy -18.14 eV per formula unit

### Cu3V4O10
Space group P-1 (No. 2), 17 atoms in the conventional cell
Cell: a = 3.748 Å, b = 6.242 Å, c = 9.076 Å, α = 70.31 °, β = 86.28 °, γ = 72.79 °
V ×2 at 0.7494 0.9517 0.6471
V ×2 at 0.4435 0.5531 0.6534
Cu ×2 at 0.1487 0.6876 0.9930
Cu ×1 at 0.5000 0.0000 0.0000
O ×2 at 0.9101 0.6358 0.6357
O ×2 at 0.7563 0.8876 0.8483
O ×2 at 0.5808 0.2949 0.6018
O ×2 at 0.4634 0.4547 0.8547
O ×2 at 0.2738 0.9175 0.6039
Volume 190.8 Å³ per formula unit, formation energy -32.91 eV per formula unit

### ZnCuV2O7
Space group P2/c (No. 13), 66 atoms in the conventional cell
Cell: a = 9.900 Å, b = 8.282 Å, c = 10.128 Å, β = 96.02 °
V ×4 at 0.3303 0.7777 0.2114
V ×4 at 0.3320 0.2586 0.1244
V ×4 at 0.9911 0.7263 0.5454
Zn ×4 at 0.3611 0.5691 0.9223
Zn ×2 at 0.0000 0.0719 0.7500
Cu ×4 at 0.7025 0.0709 0.0894
Cu ×2 at 0.0000 0.5633 0.2500
O ×4 at 0.3051 0.2479 0.5396
O ×4 at 0.6430 0.2350 0.2056
O ×2 at 0.5000 0.1567 0.7500
O ×4 at 0.0482 0.0956 0.3926
O ×4 at 0.5727 0.5890 0.9296
O ×4 at 0.2289 0.0779 0.7708
O ×4 at 0.1628 0.6792 0.5918
O ×4 at 0.0273 0.2650 0.6271
O ×4 at 0.9068 0.5766 0.6152
O ×4 at 0.6471 0.0879 0.4570
O ×4 at 0.6891 0.6034 0.2131
Volume 137.6 Å³ per formula unit, formation energy -21.73 eV per formula unit

### Zn3Cu3V4O22
Space group P-1 (No. 2), 32 atoms in the conventional cell
Cell: a = 5.903 Å, b = 5.917 Å, c = 14.187 Å, α = 85.84 °, β = 85.06 °, γ = 60.38 °
V ×2 at 0.9795 0.0157 0.1238
V ×2 at 0.0144 0.9904 0.6281
Zn ×1 at 0.5000 0.0000 0.0000
Zn ×1 at 0.5000 0.0000 0.5000
Zn ×1 at 0.5000 0.5000 0.0000
Cu ×1 at 0.5000 0.5000 0.5000
Cu ×1 at 0.0000 0.5000 0.5000
Cu ×1 at 0.0000 0.5000 0.0000
O ×2 at 0.6132 0.6352 0.2632
O ×2 at 0.7182 0.6812 0.8305
O ×2 at 0.6873 0.6515 0.4472
O ×2 at 0.6994 0.6565 0.9244
O ×2 at 0.9618 0.0188 0.2479
O ×2 at 0.0981 0.6972 0.4177
O ×2 at 0.1703 0.6686 0.9241
O ×2 at 0.1868 0.1083 0.3994
O ×2 at 0.1847 0.1250 0.9097
O ×2 at 0.6753 0.2092 0.4239
O ×2 at 0.6996 0.1528 0.9200
Volume 428.9 Å³ per formula unit, formation energy -38.78 eV per formula unit

### ZnCu3V4O14
Space group P1 (No. 1), 22 atoms in the conventional cell
Cell: a = 5.516 Å, b = 5.607 Å, c = 10.107 Å, α = 104.34 °, β = 103.58 °, γ = 92.90 °
V ×1 at 0.4940 0.0442 0.7098
V ×1 at 0.9589 0.5016 0.7888
V ×1 at 0.4937 0.9438 0.2855
V ×1 at 0.0530 0.4977 0.2137
Zn ×1 at 0.9111 0.7650 0.5219
Cu ×1 at 0.2652 0.1217 0.9881
Cu ×1 at 0.1162 0.2721 0.4874
Cu ×1 at 0.7352 0.8798 0.0143
O ×1 at 0.6434 0.8355 0.6251
O ×1 at 0.1506 0.3399 0.8741
O ×1 at 0.3078 0.1235 0.3602
O ×1 at 0.8696 0.6750 0.1358
O ×1 at 0.6478 0.3429 0.7394
O ×1 at 0.3708 0.6275 0.2534
O ×1 at 0.1978 0.0369 0.6041
O ×1 at 0.9607 0.7872 0.8946
O ×1 at 0.7796 0.9887 0.3967
O ×1 at 0.0275 0.2124 0.1019
O ×1 at 0.4900 0.9873 0.8708
O ×1 at 0.0456 0.5238 0.6383
O ×1 at 0.5021 0.0037 0.1243
O ×1 at 0.9792 0.4897 0.3718
Volume 292.4 Å³ per formula unit, formation energy -41.62 eV per formula unit

### Cu3W4O12
Space group Im-3 (No. 204), 38 atoms in the conventional cell
Cell: a = 7.470 Å
Cu ×6 at 0.5000 0.5000 0.0000
W ×8 at 0.2500 0.2500 0.2500
O ×24 at 0.3038 0.7975 0.5000
Volume 208.4 Å³ per formula unit, formation energy -33.20 eV per formula unit
Same arrangement of atoms: Co4Cu3O12, Cu3Mo4O12, Cu3Mn4O12, Cu3Ni4O12

### Cu2WO4
Space group P-1 (No. 2), 28 atoms in the conventional cell
Cell: a = 7.167 Å, b = 7.439 Å, c = 8.130 Å, α = 104.20 °, β = 103.90 °, γ = 110.24 °
Cu ×2 at 0.7226 0.5768 0.4630
Cu ×2 at 0.8661 0.3478 0.2636
Cu ×2 at 0.1504 0.7750 0.4291
Cu ×2 at 0.5712 0.7292 0.1857
W ×2 at 0.6329 0.8907 0.7190
W ×2 at 0.8765 0.7516 0.0020
O ×2 at 0.0255 0.4010 0.1206
O ×2 at 0.6959 0.3027 0.4006
O ×2 at 0.5436 0.0837 0.7669
O ×2 at 0.6238 0.6558 0.7796
O ×2 at 0.9192 0.1097 0.7490
O ×2 at 0.7160 0.5864 0.0883
O ×2 at 0.8280 0.9967 0.9861
O ×2 at 0.3575 0.2049 0.5037
Volume 92.1 Å³ per formula unit, formation energy -9.57 eV per formula unit

Relaxed crystal structure (±0.7 kcal/mol per atom)

Cu2W2O7
Space group P-1 (No. 2), 22 atoms in the conventional cell
Cell: a = 6.066 Å, b = 6.970 Å, c = 7.001 Å, α = 74.09 °, β = 88.49 °, γ = 80.11 °
Cu ×2 at 0.2707 0.2838 0.2781
Cu ×2 at 0.3197 0.6769 0.9411
W ×2 at 0.2642 0.2557 0.7921
W ×2 at 0.2835 0.7063 0.4499
O ×2 at 0.0238 0.6714 0.3394
O ×2 at 0.1834 0.2629 0.0336
O ×2 at 0.3087 0.0013 0.8050
O ×2 at 0.2303 0.5978 0.7151
O ×2 at 0.2384 0.9601 0.4294
O ×2 at 0.3824 0.3570 0.4961
O ×2 at 0.4238 0.7144 0.1849
Volume 140.2 Å³ per formula unit, formation energy −440 kcal/mol